Crystal structure (calculated, machine-learned potential, ±0.05 eV per atom)

### ZnGeP2
Space group P-4m2 (No. 115), 4 atoms in the conventional cell
Cell: a = 3.793 Å, c = 5.510 Å
Zn ×1 at 0.0000 0.0000 0.0000; neighbours 4 P at 2.34 Å
Ge ×1 at 0.5000 0.5000 0.5000; neighbours 4 P at 2.34 Å
P ×2 at 0.0000 0.5000 0.2499; neighbours 2 Zn at 2.34 Å, 2 Ge at 2.34 Å
Volume 79.3 Å³ per formula unit, formation energy -0.96 eV per formula unit
Same arrangement of atoms: CdSnAs2, AgGaTe2, ZnHgTe2, CuFeS2


Crystal structure (±0.03 eV/atom)

Pb2GeS4
Space group I-42d (No. 122), 112 atoms in the conventional cell
Cell: a = 13.978 Å, c = 14.269 Å
Ge ×16 at 0.2230 0.4765 0.5951; neighbours 4 S at 2.20–2.24 Å
Pb ×8 at 0.5000 0.0000 0.8879; neighbours 8 S at 2.82–3.47 Å
Pb ×8 at 0.2500 0.5139 0.8750; neighbours 8 S at 2.81–3.57 Å
Pb ×8 at 0.2500 0.8362 0.8750; neighbours 6 S at 2.94–3.05 Å
Pb ×8 at 0.7500 0.7353 0.3750; neighbours 8 S at 2.83–3.44 Å
S ×16 at 0.3140 0.5655 0.6904; neighbours 1 Ge at 2.24 Å, 3 Pb at 2.83–2.87 Å
S ×16 at 0.1232 0.5757 0.5262; neighbours 1 Ge at 2.20 Å, 4 Pb at 2.82–3.44 Å
S ×16 at 0.8657 0.1644 0.4393; neighbours 1 Ge at 2.21 Å, 4 Pb at 2.81–3.57 Å
S ×16 at 0.8230 0.5898 0.2576; neighbours 1 Ge at 2.23 Å, 4 Pb at 2.83–3.47 Å
Volume 174.2 Å³ per formula unit, formation energy -0.483 eV/atom